# Relaxed crystal structures (computed, ±1.2 kcal/mol per atom)

### Lu5Co4Si14
Space group P2_1/c (No. 14), 46 atoms in the conventional cell
Cell: a = 12.128 Å, b = 7.725 Å, c = 7.642 Å, β = 98.89 °
Lu ×4 at 0.1338 0.2519 0.1573; neighbours 10 Si at 2.84–3.02 Å, 2 Co at 3.05 Å, 6 Lu at 3.73–3.87 Å
Lu ×4 at 0.8663 0.2503 0.3401; neighbours 10 Si at 2.84–3.03 Å, 2 Co at 3.05 Å, 6 Lu at 3.73–3.87 Å
Lu ×2 at 0.5000 0.0000 0.0000; neighbours 12 Si at 2.85–3.01 Å, 6 Co at 2.99–3.06 Å
Co ×4 at 0.5002 0.1249 0.3734; neighbours 7 Si at 2.24–2.46 Å, 1 Co at 2.73 Å, 2 Lu at 3.01–3.06 Å
Co ×4 at 0.2504 0.9999 0.9392; neighbours 5 Si at 2.26–2.29 Å, 5 Lu at 2.99–3.06 Å
Si ×4 at 0.3202 0.9944 0.6806; neighbours 2 Co at 2.27–2.46 Å, 3 Si at 2.39–2.57 Å, 3 Lu at 2.93–3.01 Å
Si ×4 at 0.0593 0.9998 0.8904; neighbours 1 Co at 2.29 Å, 2 Si at 2.37–2.39 Å, 6 Lu at 2.85–3.02 Å
Si ×4 at 0.4999 0.3319 0.1674; neighbours 3 Co at 2.24–2.28 Å, 4 Si at 2.56–2.58 Å, 2 Lu at 2.85 Å
Si ×4 at 0.3211 0.2264 0.4500; neighbours 2 Co at 2.28–2.46 Å, 3 Si at 2.38–2.56 Å, 3 Lu at 2.94–3.01 Å
Si ×4 at 0.3210 0.7739 0.4616; neighbours 2 Co at 2.28–2.46 Å, 3 Si at 2.39–2.56 Å, 3 Lu at 2.92–3.01 Å
Si ×4 at 0.3201 0.0056 0.2316; neighbours 2 Co at 2.26–2.46 Å, 3 Si at 2.38–2.58 Å, 3 Lu at 2.94–3.01 Å
Si ×4 at 0.0609 0.0003 0.3890; neighbours 2 Si at 2.39–2.42 Å, 6 Lu at 2.84–3.03 Å
Volume 353.7 Å³ per formula unit, formation energy -337 kcal/mol

---

### Lu3Co2Si3
Space group Cmcm (No. 63), 32 atoms in the conventional cell
Cell: a = 4.035 Å, b = 10.153 Å, c = 13.251 Å
Lu ×4 at 0.0000 0.3614 0.2500; neighbours 5 Si at 2.80–3.10 Å, 4 Co at 3.10 Å, 8 Lu at 3.38–4.03 Å
Lu ×8 at 0.0000 0.0804 0.1129; neighbours 7 Si at 2.85–3.24 Å, 4 Co at 2.91–3.00 Å, 7 Lu at 3.38–4.03 Å
Co ×8 at 0.0000 0.2124 0.5821; neighbours 4 Si at 2.32–2.54 Å, 6 Lu at 2.91–3.10 Å, 2 Co at 3.06 Å
Si ×4 at 0.5000 0.1667 0.2500; neighbours 2 Co at 2.54 Å, 7 Lu at 2.82–3.10 Å
Si ×8 at 0.0000 0.3848 0.0392; neighbours 3 Co at 2.32–2.38 Å, 1 Si at 2.56 Å, 6 Lu at 2.80–3.24 Å
Volume 135.7 Å³ per formula unit, formation energy -151 kcal/mol